# Relaxed crystal structures (calculated, machine-learned potential, ±0.03 eV per atom)

Pm3I
Space group P6_3/mmc (No. 194), 8 atoms in the conventional cell
Cell: a = 6.819 Å, c = 5.697 Å
Pm ×6 at 0.1670 0.3339 0.2500; neighbours 4 I at 3.41–3.46 Å
I ×2 at 0.3333 0.6667 0.7500; neighbours 12 Pm at 3.41–3.46 Å
Volume 114.7 Å³ per formula unit, formation energy -0.76 eV per formula unit
Same arrangement of atoms: Ni3Se

Pr2I5
Space group P2_1/m (No. 11), 14 atoms in the conventional cell
Cell: a = 8.532 Å, b = 4.284 Å, c = 14.401 Å, β = 90.47 °
Pr ×2 at 0.4136 0.2500 0.3437; neighbours 8 I at 3.19–4.02 Å
Pr ×2 at 0.9204 0.2500 0.8432; neighbours 7 I at 3.13–3.33 Å
I ×2 at 0.8385 0.2500 0.2251; neighbours 3 Pr at 3.13–4.02 Å
I ×2 at 0.3476 0.2500 0.5703; neighbours 3 Pr at 3.20–3.32 Å
I ×2 at 0.8033 0.7500 0.9918; neighbours 3 Pr at 3.19–3.33 Å
I ×2 at 0.4511 0.7500 0.1808; neighbours 3 Pr at 3.19 Å
I ×2 at 0.1418 0.7500 0.3771; neighbours 3 Pr at 3.20–3.21 Å
Volume 263.2 Å³ per formula unit, formation energy -11.20 eV per formula unit